Crystal structures (calculated, machine-learned potential, ±1.5 kcal/mol per atom)

Na5AsO5
Space group Pbcm (No. 57), 44 atoms in the conventional cell
Cell: a = 5.909 Å, b = 16.292 Å, c = 6.388 Å
Na ×4 at 0.0650 0.0890 0.7500; neighbours 4 O at 2.28–2.40 Å
Na ×4 at 0.9311 0.2500 0.5000; neighbours 4 O at 2.24–2.45 Å
Na ×8 at 0.3616 0.9145 0.4942; neighbours 5 O at 2.27–2.57 Å
Na ×4 at 0.5836 0.7296 0.7500; neighbours 5 O at 2.22–2.53 Å
As ×4 at 0.8008 0.9043 0.7500; neighbours 4 O at 1.69 Å
O ×4 at 0.9333 0.4417 0.7500; neighbours 1 As at 1.69 Å, 3 Na at 2.40–2.43 Å
O ×4 at 0.2375 0.8240 0.2500; neighbours 6 Na at 2.22–2.28 Å
O ×4 at 0.6064 0.9800 0.7500; neighbours 1 As at 1.69 Å, 4 Na at 2.33–2.43 Å
O ×8 at 0.2497 0.1544 0.4633; neighbours 1 As at 1.69 Å, 5 Na at 2.38–2.57 Å
Volume 153.8 Å³ per formula unit, formation energy -465 kcal/mol

PuFe2
Space group Fd-3m (No. 227), 24 atoms in the conventional cell, origin choice 2
Cell: a = 7.207 Å
Pu ×8 at 0.1250 0.6250 0.6250; neighbours 12 Fe at 2.99 Å, 4 Pu at 3.12 Å
Fe ×16 at 0.7500 0.5000 0.7500; neighbours 6 Fe at 2.55 Å, 6 Pu at 2.99 Å
Volume 46.8 Å³ per formula unit, formation energy -2 kcal/mol
Same arrangement of atoms: EuPd2, UOs2, ZrV2, ErPt2

CaMg2Al6O12
Space group P-6 (No. 174), 21 atoms in the conventional cell
Cell: a = 8.718 Å, c = 2.790 Å
Ca ×1 at 0.0000 0.0000 0.0000; neighbours 9 O at 2.38–2.63 Å
Mg ×1 at 0.6667 0.3333 0.0000; neighbours 6 O at 2.10 Å
Mg ×1 at 0.3333 0.6667 0.5000; neighbours 6 O at 2.08 Å
Al ×3 at 0.3564 0.0131 0.0000; neighbours 6 O at 1.88–1.93 Å
Al ×3 at 0.6442 0.9907 0.5000; neighbours 6 O at 1.85–1.96 Å
O ×3 at 0.8910 0.6893 0.0000; neighbours 3 Al at 1.85–1.88 Å, 1 Ca at 2.38 Å
O ×3 at 0.1015 0.2907 0.5000; neighbours 3 Al at 1.90–1.92 Å, 2 Ca at 2.63 Å
O ×3 at 0.4662 0.8681 0.0000; neighbours 3 Al at 1.93–1.96 Å, 2 Mg at 2.08 Å
O ×3 at 0.5304 0.1298 0.5000; neighbours 3 Al at 1.91–1.93 Å, 2 Mg at 2.10 Å
Volume 183.7 Å³ per formula unit, formation energy -1637 kcal/mol

KCr2S4
Space group Pmmn (No. 59), 28 atoms in the conventional cell, origin choice 2
Cell: a = 6.762 Å, b = 15.221 Å, c = 5.873 Å
K ×2 at 0.7500 0.7500 0.8616; neighbours 6 S at 3.08–3.19 Å
K ×2 at 0.7500 0.2500 0.5218; neighbours 6 S at 3.07–3.18 Å
Cr ×4 at 0.7500 0.0007 0.5053; neighbours 6 S at 2.37–2.38 Å
Cr ×4 at 0.0000 0.0000 0.0000; neighbours 6 S at 2.37–2.38 Å
S ×8 at 0.0000 0.0889 0.3333; neighbours 3 Cr at 2.37 Å, 2 K at 3.18 Å
S ×4 at 0.7500 0.9123 0.1741; neighbours 3 Cr at 2.37–2.38 Å, 1 K at 3.08 Å
S ×4 at 0.7500 0.0893 0.8391; neighbours 3 Cr at 2.37 Å, 1 K at 3.07 Å
Volume 151.1 Å³ per formula unit, formation energy -158 kcal/mol

Li9Mn2AlO8
Space group Pnma (No. 62), 80 atoms in the conventional cell
Cell: a = 15.875 Å, b = 6.432 Å, c = 7.448 Å
Li ×8 at 0.0688 0.5201 0.5350; neighbours 4 O at 1.87–2.05 Å
Li ×4 at 0.1424 0.2500 0.3480; neighbours 5 O at 1.89–2.37 Å
Li ×8 at 0.1213 0.5090 0.1165; neighbours 4 O at 1.88–2.13 Å
Li ×4 at 0.1704 0.7500 0.3468; neighbours 3 O at 1.79–1.88 Å
Li ×4 at 0.1892 0.2500 0.8239; neighbours 4 O at 1.92–2.11 Å
Li ×8 at 0.2082 0.0138 0.5651; neighbours 4 O at 1.98–2.04 Å
Mn ×4 at 0.0274 0.2500 0.7787; neighbours 5 O at 2.05–2.58 Å
Mn ×4 at 0.1932 0.7500 0.8157; neighbours 4 O at 1.98–2.06 Å
Al ×4 at 0.9988 0.7500 0.8364; neighbours 4 O at 1.77–1.82 Å
O ×8 at 0.0257 0.4718 0.2942; neighbours 1 Al at 1.77 Å, 4 Li at 1.95–2.37 Å, 1 Mn at 2.05 Å
O ×4 at 0.0926 0.2500 0.0162; neighbours 1 Al at 1.82 Å, 3 Li at 1.88–2.10 Å, 1 Mn at 2.05 Å
O ×4 at 0.1296 0.2500 0.6002; neighbours 6 Li at 1.89–2.05 Å, 1 Mn at 2.10 Å
O ×4 at 0.1383 0.7500 0.5770; neighbours 5 Li at 1.79–2.03 Å, 1 Mn at 1.98 Å
O ×4 at 0.0885 0.7500 0.9793; neighbours 1 Al at 1.78 Å, 2 Li at 1.93 Å, 2 Mn at 2.06–2.58 Å
O ×8 at 0.2262 0.0006 0.2936; neighbours 6 Li at 1.88–2.13 Å, 1 Mn at 2.06 Å
Volume 190.1 Å³ per formula unit, formation energy -1020 kcal/mol

Na5Hg2Sn10
Space group Pbcn (No. 60), 68 atoms in the conventional cell
Cell: a = 12.976 Å, b = 10.905 Å, c = 12.996 Å
Na ×4 at 0.5000 0.7635 0.2500; neighbours 2 Hg at 3.14 Å, 4 Na at 3.45–3.56 Å, 8 Sn at 3.56 Å
Na ×8 at 0.6280 0.5410 0.0953; neighbours 1 Hg at 3.16 Å, 8 Sn at 3.18–3.78 Å, 2 Na at 3.56–3.76 Å
Na ×8 at 0.6650 0.9437 0.3930; neighbours 8 Sn at 3.17–3.78 Å, 2 Hg at 3.18–3.35 Å, 2 Na at 3.45–3.76 Å
Sn ×8 at 0.9192 0.5585 0.1633; neighbours 4 Sn at 2.88–3.08 Å, 4 Na at 3.42–3.68 Å
Sn ×8 at 0.6879 0.8513 0.0648; neighbours 3 Sn at 2.89–2.94 Å, 1 Hg at 2.94 Å, 4 Na at 3.17–3.56 Å
Sn ×8 at 0.9176 0.9081 0.3270; neighbours 1 Hg at 2.85 Å, 3 Sn at 2.87–2.93 Å, 4 Na at 3.25–3.58 Å
Sn ×8 at 0.7736 0.7328 0.2449; neighbours 1 Hg at 2.82 Å, 3 Sn at 2.88–2.90 Å, 4 Na at 3.31–3.78 Å
Sn ×8 at 0.9993 0.7411 0.0237; neighbours 1 Hg at 2.82 Å, 3 Sn at 2.87–2.89 Å, 4 Na at 3.29–3.78 Å
Hg ×8 at 0.6520 0.6373 0.4054; neighbours 4 Sn at 2.82–2.94 Å, 4 Na at 3.14–3.35 Å
Volume 459.7 Å³ per formula unit, formation energy -77 kcal/mol

H8N2S5
Space group P2_1/c (No. 14), 60 atoms in the conventional cell
Cell: a = 5.331 Å, b = 16.008 Å, c = 9.331 Å, β = 104.32 °
H ×4 at 0.9049 0.6382 0.0779; neighbours 1 N at 1.02 Å
H ×4 at 0.7267 0.7258 0.0460; neighbours 1 N at 1.03 Å
H ×4 at 0.5793 0.6315 0.0390; neighbours 1 N at 1.04 Å
H ×4 at 0.7409 0.6698 0.2025; neighbours 1 N at 1.04 Å
H ×4 at 0.6384 0.9307 0.1334; neighbours 1 N at 1.04 Å
H ×4 at 0.8282 0.9761 0.2846; neighbours 1 N at 1.03 Å
H ×4 at 0.5160 0.9546 0.2788; neighbours 1 N at 1.03 Å
H ×4 at 0.4192 0.5306 0.3278; neighbours 1 N at 1.03 Å
S ×4 at 0.2168 0.9288 0.4268; neighbours 1 S at 2.06 Å
S ×4 at 0.1000 0.8153 0.3272; neighbours 2 S at 2.05–2.06 Å
S ×4 at 0.2498 0.8026 0.1462; neighbours 2 S at 2.05–2.07 Å
S ×4 at 0.0629 0.6092 0.4949; neighbours 2 S at 2.06 Å
S ×4 at 0.6798 0.6452 0.4316; neighbours 1 S at 2.06 Å
N ×4 at 0.7403 0.6666 0.0915; neighbours 4 H at 1.02–1.04 Å
N ×4 at 0.6424 0.9733 0.2175; neighbours 4 H at 1.03 Å
Volume 192.9 Å³ per formula unit, formation energy -92 kcal/mol

Li4FeP6O18
Space group P1 (No. 1), 29 atoms in the conventional cell
Cell: a = 7.017 Å, b = 7.425 Å, c = 7.680 Å, α = 116.56 °, β = 106.87 °, γ = 98.16 °
Li ×1 at 0.7785 0.0547 0.9031; neighbours 5 O at 1.97–2.45 Å
Li ×1 at 0.4029 0.1546 0.5890; neighbours 5 O at 1.97–2.21 Å
Li ×1 at 0.5027 0.4933 0.0022; neighbours 4 O at 1.98–2.07 Å
Li ×1 at 0.6108 0.8538 0.4300; neighbours 5 O at 2.00–2.19 Å
Fe ×1 at 0.2031 0.9349 0.0806; neighbours 5 O at 1.99–2.22 Å
P ×1 at 0.0047 0.2498 0.6815; neighbours 4 O at 1.48–1.61 Å
P ×1 at 0.6906 0.2210 0.3303; neighbours 4 O at 1.46–1.62 Å
P ×1 at 0.7838 0.5528 0.7497; neighbours 4 O at 1.48–1.60 Å
P ×1 at 0.2215 0.4507 0.2525; neighbours 4 O at 1.48–1.61 Å
P ×1 at 0.3090 0.7816 0.6650; neighbours 4 O at 1.48–1.60 Å
P ×1 at 0.9903 0.7425 0.3160; neighbours 4 O at 1.47–1.60 Å
O ×1 at 0.8577 0.0976 0.6955; neighbours 1 P at 1.48 Å, 2 Li at 1.97–2.05 Å
O ×1 at 0.5193 0.0752 0.3335; neighbours 1 P at 1.51 Å, 2 Li at 2.19–2.21 Å, 1 Fe at 2.19 Å
O ×1 at 0.9117 0.2032 0.4426; neighbours 2 P at 1.60 Å
O ×1 at 0.2299 0.2696 0.7460; neighbours 1 P at 1.48 Å, 2 Li at 1.97–2.07 Å
O ×1 at 0.6151 0.4444 0.7821; neighbours 1 P at 1.48 Å, 2 Li at 1.98–2.00 Å
O ×1 at 0.9877 0.4828 0.8076; neighbours 2 P at 1.60 Å
O ×1 at 0.6748 0.2042 0.1289; neighbours 1 P at 1.46 Å, 1 Li at 2.00 Å
O ×1 at 0.1510 0.2160 0.1409; neighbours 1 P at 1.48 Å, 1 Fe at 2.04 Å, 1 Li at 2.45 Å
O ×1 at 0.7165 0.4615 0.5004; neighbours 2 P at 1.60 Å
O ×1 at 0.2863 0.5421 0.5021; neighbours 2 P at 1.60 Å
O ×1 at 0.8654 0.7893 0.8657; neighbours 1 P at 1.49 Å, 1 Li at 2.07 Å, 1 Fe at 2.22 Å
O ×1 at 0.3214 0.7974 0.8672; neighbours 1 P at 1.48 Å, 1 Fe at 1.99 Å
O ×1 at 0.0132 0.5139 0.1927; neighbours 2 P at 1.59 Å
O ×1 at 0.3854 0.5664 0.2208; neighbours 1 P at 1.48 Å, 2 Li at 1.98–2.03 Å
O ×1 at 0.7668 0.7252 0.2509; neighbours 1 P at 1.47 Å, 2 Li at 2.00–2.04 Å
O ×1 at 0.0845 0.7946 0.5554; neighbours 2 P at 1.60 Å
O ×1 at 0.4763 0.9283 0.6637; neighbours 1 P at 1.49 Å, 3 Li at 2.09–2.16 Å
O ×1 at 0.1390 0.8985 0.3043; neighbours 1 P at 1.50 Å, 1 Fe at 2.01 Å, 1 Li at 2.18 Å
Volume 324.7 Å³ per formula unit, formation energy -1652 kcal/mol